Lowest-energy products of mixtures of solids, 0 K (calculated)

SnS + Tm2S3: no products of lower energy found
AgCl + IrCl3: no products of lower energy found
SmI3 + AcI3: no products of lower energy found
Tl2Te + In2Te3 -> 2 TlInTe2   −0.67 ± 0.2 eV
16 Ga2S3 + 32 Cr -> 5 CrGa4 + 9 Cr3S4 + 12 GaS   −10.05 ± 1.4 eV
BaS + Hg: no products of lower energy found

* * *

RhCl3 + Ru: no products of lower energy found
MgO + RuO2: no products of lower energy found
Y2S3 + Ag: no products of lower energy found

* * *

InBr3 + RuBr3: no products of lower energy found

Y2Se3 + SnSe2: no products of lower energy found

PbTe + Hg: no products of lower energy found

Rh2O3 + Ag: no products of lower energy found

V2O5 + 3 CoO = Co3V2O8
Formation energies (kJ/mol): V2O5 −1569.9; CoO −232.4; Co3V2O8 −2407.8.
ΔE = 1×(−2407.8) − 1×(−1569.9) − 3×(−232.4) ≈ −141 ± 20 kJ/mol

CsBr + Ca: no products of lower energy found

GaF3 + 3 K = Ga + 3 KF
Formation energies (kJ/mol): GaF3 −1135; K 0; Ga 0; KF −568.
ΔE = 1×(0) + 3×(−568) − 1×(−1135) − 3×(0) = −569 ± 13 kJ/mol

HfBr4 + NiBr2: no products of lower energy found